Crystal structure (calculated, from a machine-learned potential, ±0.05 eV/atom)

### Cd3Tl2Sb3
Space group C2/m (No. 12), 32 atoms in the conventional cell
Cell: a = 17.245 Å, b = 4.803 Å, c = 11.759 Å, β = 111.29 °
Tl ×4 at 0.6961 0.0000 0.3898
Tl ×4 at 0.6787 0.5000 0.8918
Cd ×4 at 0.6068 0.0000 0.0746
Cd ×4 at 0.9448 0.0000 0.7304
Cd ×4 at 0.6307 0.0000 0.6575
Sb ×4 at 0.8035 0.0000 0.8128
Sb ×4 at 0.9658 0.5000 0.1815
Sb ×4 at 0.5869 0.5000 0.5240
Volume 226.9 Å³ per formula unit, formation energy -0.065 eV/atom